ZrSb polymorphs (computed, from a machine-learned potential, ±7 meV/atom)

A) Cmcm, 46.0 Å³ per formula unit, relative energy 8 meV/atom; a = 3.781 Å, b = 10.407 Å, c = 14.018 Å
   Zr (0.500, 0.380, 0.250): 5 Sb at 2.83–3.00 Å, 8 Zr at 3.39–3.78 Å
   Zr (0.500, 0.072, 0.392): 7 Sb at 2.92–3.09 Å, 7 Zr at 3.38–3.98 Å
   Sb (0.000, 0.169, 0.250): 7 Zr at 2.90–3.00 Å
   Sb (0.000, 0.142, 0.951): 6 Zr at 2.83–3.09 Å, 3 Sb at 3.23–3.27 Å
B) P2_13, 44.3 Å³ per formula unit, relative energy 0 meV/atom; a = 5.619 Å
   Zr (0.856, 0.356, 0.144): 7 Sb at 2.93–3.09 Å, 6 Zr at 3.45 Å
   Sb (0.843, 0.157, 0.657): 7 Zr at 2.93–3.09 Å